# Crystal structures (calculated, ±0.05 eV per atom)

### CaSnS3
Space group P1 (No. 1), 90 atoms in the conventional cell
Cell: a = 11.435 Å, b = 13.412 Å, c = 16.138 Å, α = 97.75 °, β = 92.30 °, γ = 105.30 °
Ca: neighbours 6 to 8 S at 2.65–3.59 Å
Sn: neighbours 3 to 6 S at 2.33–3.39 Å
S: neighbours 0 to 1 S at 2.07–2.12 Å, 0 to 4 Ca at 2.65–3.59 Å, 0 to 3 Sn at 2.33–3.39 Å
Volume 131.0 Å³ per formula unit, formation energy -5.23 eV per formula unit

### EuTl
Space group Pm-3m (No. 221), 2 atoms in the conventional cell
Cell: a = 3.950 Å
Eu ×1 at 0.0000 0.0000 0.0000
Tl ×1 at 0.5000 0.5000 0.5000
Volume 61.6 Å³ per formula unit, formation energy -1.15 eV per formula unit
Same arrangement of atoms: ScZn, NdTl, DyAu, LiBe

### PmTmTl2
Space group Fm-3m (No. 225), 16 atoms in the conventional cell
Cell: a = 7.537 Å
Pm ×4 at 0.5000 0.5000 0.5000
Tm ×4 at 0.5000 0.5000 0.0000
Tl ×8 at 0.2500 0.2500 0.7500
Volume 107.1 Å³ per formula unit, formation energy -2.08 eV per formula unit
Same arrangement of atoms: NaMg2Cd, ScAuZn2, HoTmAl2, Li2SrIn

### MgYbTl2
Space group Fm-3m (No. 225), 16 atoms in the conventional cell
Cell: a = 7.361 Å
Yb ×4 at 0.0000 0.5000 0.5000
Mg ×4 at 0.0000 0.5000 0.0000
Tl ×8 at 0.7500 0.7500 0.2500
Volume 99.7 Å³ per formula unit, formation energy -1.49 eV per formula unit
Same arrangement of atoms: YbPrAu2, HoTmAl2, HoLuCu2, PmSmIn2

### CuIn2Se3Br
Space group P1 (No. 1), 7 atoms in the conventional cell
Cell: a = 5.678 Å, b = 5.741 Å, c = 6.994 Å, α = 114.14 °, β = 113.26 °, γ = 90.54 °
In ×1 at 0.2546 0.7596 0.4689
In ×1 at 0.9669 0.0222 0.0095
Cu ×1 at 0.5392 0.4589 0.0256
Se ×1 at 0.8310 0.8802 0.2581
Se ×1 at 0.4030 0.3511 0.2658
Se ×1 at 0.6326 0.1551 0.7245
Br ×1 at 0.1227 0.6228 0.7476
Volume 187.1 Å³ per formula unit, formation energy -4.38 eV per formula unit

### FeCoPt2
Space group P4/mmm (No. 123), 4 atoms in the conventional cell
Cell: a = 2.690 Å, c = 7.402 Å
Fe ×1 at 0.5000 0.5000 0.5000
Co ×1 at 0.5000 0.5000 0.0000
Pt ×2 at 0.0000 0.0000 0.7525
Volume 53.6 Å³ per formula unit, formation energy -0.90 eV per formula unit

### Mg2CuWO6
Space group P2_1/c (No. 14), 20 atoms in the conventional cell
Cell: a = 4.965 Å, b = 5.118 Å, c = 9.471 Å, β = 120.23 °
Mg ×4 at 0.7966 0.0456 0.7762
Cu ×2 at 0.0000 0.0000 0.5000
W ×2 at 0.5000 0.0000 0.0000
O ×4 at 0.2073 0.2924 0.8921
O ×4 at 0.8564 0.1916 0.0415
O ×4 at 0.5554 0.3881 0.7032
Volume 104.0 Å³ per formula unit, formation energy -22.79 eV per formula unit

### NbUO5
Space group P222_1 (No. 17), 14 atoms in the conventional cell
Cell: a = 4.090 Å, b = 6.422 Å, c = 7.425 Å
U ×2 at 0.5000 0.5458 0.2500
Nb ×2 at 0.4153 0.0000 0.5000
O ×2 at 0.5000 0.9121 0.2500
O ×2 at 0.0000 0.5515 0.2500
O ×4 at 0.4893 0.6955 0.5436
O ×2 at 0.0146 0.0000 0.0000
Volume 97.5 Å³ per formula unit, formation energy -22.29 eV per formula unit